Lowest-energy products of mixtures of solids, 0 K (calculated)

KI + Rh: no products of lower energy found

MgF2 + Mo: no products of lower energy found

---

Crystal structures (±0.03 eV per atom)

K3TlI6
Space group Fm-3m (No. 225), 40 atoms in the conventional cell
Cell: a = 12.305 Å
K ×8; neighbours 12 I at 4.35 Å
K ×4; neighbours 6 I at 3.24 Å
Tl ×4; neighbours 6 I at 2.92 Å
I ×24; neighbours 1 Tl at 2.92 Å, 5 K at 3.24–4.35 Å
Volume 465.8 Å³ per formula unit, formation energy -9.86 eV per formula unit
Same arrangement of atoms: K3TaCl6, K3MoI6, K3RhF6, Cs3AsBr6

K5Tm3I12
Space group P-62m (No. 189), 20 atoms in the conventional cell
Cell: a = 14.280 Å, c = 4.580 Å
K ×2; neighbours 9 I at 3.56–4.15 Å
K ×3; neighbours 7 I at 3.49–3.56 Å
Tm ×3; neighbours 6 I at 3.06–3.13 Å
I ×3; neighbours 2 Tm at 3.13 Å, 2 K at 3.56 Å
I ×3; neighbours 2 Tm at 3.07 Å, 3 K at 3.52–4.15 Å
I ×6; neighbours 1 Tm at 3.06 Å, 4 K at 3.49–3.56 Å
Volume 808.9 Å³ per formula unit, formation energy -33.31 eV per formula unit
Same arrangement of atoms: Rb5Tm3Br12, Rb5Dy3I12, Eu5Zr3S12, K5Dy3I12

KTmI3
Space group Cmcm (No. 63), 20 atoms in the conventional cell
Cell: a = 4.533 Å, b = 15.022 Å, c = 11.586 Å
K ×4; neighbours 8 I at 3.47–3.94 Å
Tm ×4; neighbours 6 I at 3.11–3.15 Å
I ×8; neighbours 2 Tm at 3.15 Å, 3 K at 3.59–3.94 Å
I ×4; neighbours 2 Tm at 3.11 Å, 2 K at 3.47 Å
Volume 197.2 Å³ per formula unit, formation energy -8.27 eV per formula unit

K3YI6
Space group Fm-3m (No. 225), 40 atoms in the conventional cell
Cell: a = 12.443 Å
K ×8; neighbours 12 I at 4.40 Å
K ×4; neighbours 6 I at 3.25 Å
Y ×4; neighbours 6 I at 2.98 Å
I ×24; neighbours 1 Y at 2.98 Å, 5 K at 3.25–4.40 Å
Volume 481.6 Å³ per formula unit, formation energy -15.63 eV per formula unit
Same arrangement of atoms: K3AlI6, K3TaI6, Rb3YCl6, K3TmF6

---

Lowest-energy products of mixtures of solids, 0 K

KI + Mn: no products of lower energy found
PI3 + Ac ⟶ P + AcI3   -148 ± 2 kcal/mol
Sb2Se3 + 5 PdSe ⟶ 3 PdSe2 + 2 PdSbSe   -11 ± 10 kcal/mol
NdBr3 + WBr4: no products of lower energy found
CaO + Ru: no products of lower energy found
2 GeTe + Hf ⟶ 2 Ge + HfTe2   -62 ± 4 kcal/mol
15 Rb2S + 15 TcS2 ⟶ 11 RbS + Rb4Tc6S13 + 3 Rb5Tc3S7   -151 ± 20 kcal/mol
Ir2S3 + 2 Dy ⟶ 2 Ir + Dy2S3   -224 ± 6 kcal/mol
BBr3 + CoBr2: no products of lower energy found
CeTe2 + Pr ⟶ CeTe + PrTe   -50 ± 4 kcal/mol

---

KI + Th: no products of lower energy found
As2Te3 + 3 HfTe2 → 2 As + 3 HfTe3   -4 ± 12 kcal/mol
YbF3 + DyF3: no products of lower energy found
4 PuS2 + Tc → 2 Pu2S3 + TcS2   -50 ± 30 kcal/mol

---

Crystal structures (±0.9 kcal/mol per atom)

### KIO3
Space group R3m (No. 160), 15 atoms in the conventional cell
Cell: a = 6.204 Å, c = 7.893 Å
K ×3 at 0.3333 0.6667 0.1690; neighbours 12 O at 2.92–3.51 Å
I ×3 at 0.3333 0.6667 0.6726; neighbours 3 O at 1.81 Å
O ×9 at 0.7028 0.8514 0.8983; neighbours 1 I at 1.81 Å, 4 K at 2.92–3.51 Å
Volume 87.7 Å³ per formula unit, formation energy -120 kcal/mol

### K2PtI4O2
Space group Pbca (No. 61), 36 atoms in the conventional cell
Cell: a = 6.712 Å, b = 14.398 Å, c = 11.320 Å
K ×8 at 0.2821 0.6941 0.8543; neighbours 2 O at 2.55–2.66 Å, 4 I at 3.49–3.73 Å
Pt ×4 at 0.5000 0.5000 0.0000; neighbours 4 I at 2.58–2.60 Å
I ×8 at 0.2299 0.3783 0.0552; neighbours 1 Pt at 2.60 Å, 4 K at 3.49–3.73 Å
I ×8 at 0.6701 0.4018 0.8382; neighbours 1 O at 1.89 Å, 1 Pt at 2.58 Å
O ×8 at 0.0164 0.2952 0.6979; neighbours 1 I at 1.89 Å, 2 K at 2.55–2.66 Å
Volume 273.5 Å³ per formula unit, formation energy -151 kcal/mol

### K2PtI5O2
Space group Cm (No. 8), 40 atoms in the conventional cell
Cell: a = 9.052 Å, b = 12.392 Å, c = 11.536 Å, β = 90.29 °
K ×4 at 0.2773 0.7975 0.2649; neighbours 2 O at 2.58–2.60 Å, 4 I at 3.52–4.03 Å
K ×4 at 0.7255 0.7902 0.7724; neighbours 2 O at 2.61 Å, 4 I at 3.55–3.93 Å
Pt ×2 at 0.0011 0.0000 0.5296; neighbours 4 I at 2.68–2.73 Å
Pt ×2 at 0.9974 0.0000 0.0273; neighbours 6 I at 2.60–3.13 Å
I ×4 at 0.4965 0.7123 0.5173; neighbours 1 O at 1.88 Å
I ×4 at 0.4990 0.7095 0.0171; neighbours 1 O at 1.89 Å, 1 Pt at 2.60 Å
I ×2 at 0.7088 0.0000 0.5635; neighbours 1 Pt at 2.68 Å, 2 K at 3.55 Å
I ×2 at 0.2942 0.0000 0.4947; neighbours 1 Pt at 2.69 Å, 2 K at 3.65 Å
I ×2 at 0.7082 0.0000 0.9972; neighbours 1 Pt at 2.64 Å, 2 K at 3.68 Å
I ×2 at 0.2874 0.0000 0.0515; neighbours 1 Pt at 2.64 Å, 2 K at 3.52 Å
I ×2 at 0.9535 0.0000 0.2960; neighbours 2 Pt at 2.73–3.13 Å, 4 K at 3.88–4.03 Å
I ×2 at 0.0506 0.0000 0.7614; neighbours 2 Pt at 2.71–3.11 Å, 4 K at 3.93 Å
O ×4 at 0.5314 0.2403 0.1698; neighbours 1 I at 1.89 Å, 2 K at 2.58–2.60 Å
O ×4 at 0.4698 0.2352 0.6687; neighbours 1 I at 1.88 Å, 2 K at 2.61 Å
Volume 323.5 Å³ per formula unit, formation energy -150 kcal/mol

### K2SIO7
Space group P2_1/c (No. 14), 44 atoms in the conventional cell
Cell: a = 7.359 Å, b = 7.177 Å, c = 14.982 Å, β = 117.17 °
K ×4 at 0.4317 0.3362 0.3192; neighbours 8 O at 2.71–3.07 Å
K ×4 at 0.9272 0.3971 0.5858; neighbours 8 O at 2.63–3.20 Å
S ×4 at 0.9304 0.3732 0.8507; neighbours 4 O at 1.45–1.55 Å
I ×4 at 0.3815 0.3574 0.0538; neighbours 4 O at 1.79–2.25 Å
O ×4 at 0.8451 0.2678 0.3908; neighbours 1 S at 1.46 Å, 3 K at 2.77–2.86 Å
O ×4 at 0.0836 0.0599 0.6136; neighbours 1 S at 1.46 Å, 2 K at 2.63–3.07 Å
O ×4 at 0.1601 0.3261 0.8904; neighbours 1 S at 1.55 Å, 1 I at 2.25 Å, 2 K at 2.90–3.20 Å
O ×4 at 0.5701 0.1898 0.5117; neighbours 1 I at 1.80 Å, 2 K at 2.77–2.79 Å
O ×4 at 0.5340 0.4575 0.1770; neighbours 1 I at 1.81 Å, 2 K at 2.71–2.73 Å
O ×4 at 0.3188 0.1300 0.0799; neighbours 1 I at 1.79 Å, 3 K at 2.75–2.93 Å
O ×4 at 0.8464 0.3678 0.7422; neighbours 1 S at 1.45 Å, 2 K at 2.68–2.80 Å
Volume 176.0 Å³ per formula unit, formation energy -334 kcal/mol

### KTeIO9
Space group Pna2_1 (No. 33), 48 atoms in the conventional cell
Cell: a = 9.287 Å, b = 10.922 Å, c = 6.963 Å
K ×4 at 0.3216 0.4511 0.7427; neighbours 11 O at 2.56–3.48 Å
Te ×4 at 0.3487 0.0766 0.7859; neighbours 6 O at 1.79–2.04 Å
I ×4 at 0.3853 0.2670 0.2070; neighbours 4 O at 1.75–2.06 Å
O ×4 at 0.1403 0.0258 0.7590; neighbours 1 O at 1.43 Å, 1 Te at 2.02 Å, 2 K at 2.97–3.48 Å
O ×4 at 0.5384 0.1003 0.8053; neighbours 1 Te at 1.79 Å, 1 K at 2.72 Å
O ×4 at 0.2792 0.2097 0.6257; neighbours 1 Te at 1.94 Å, 1 K at 2.79 Å
O ×4 at 0.3741 0.8938 0.8363; neighbours 1 O at 1.44 Å, 1 Te at 2.04 Å, 1 K at 3.42 Å
O ×4 at 0.3300 0.0942 0.5038; neighbours 1 Te at 1.98 Å, 1 K at 2.78 Å
O ×4 at 0.2979 0.1338 0.0414; neighbours 1 Te at 1.94 Å, 1 I at 2.03 Å, 1 K at 2.68 Å
O ×4 at 0.1811 0.3200 0.1821; neighbours 1 O at 1.44 Å, 1 I at 1.99 Å
O ×4 at 0.4000 0.4222 0.3730; neighbours 1 O at 1.43 Å, 1 I at 2.06 Å, 2 K at 2.69–3.07 Å
O ×4 at 0.4614 0.3439 0.0113; neighbours 1 I at 1.75 Å, 2 K at 2.56–3.42 Å
Volume 176.6 Å³ per formula unit, formation energy -103 kcal/mol

### K2TeI2O12
Space group P1 (No. 1), 17 atoms in the conventional cell
Cell: a = 6.325 Å, b = 6.332 Å, c = 8.386 Å, α = 68.14 °, β = 68.01 °, γ = 60.10 °
K ×1 at 0.6089 0.6112 0.1710; neighbours 9 O at 2.71–3.07 Å
K ×1 at 0.3896 0.3936 0.8262; neighbours 9 O at 2.71–3.09 Å
Te ×1 at 0.9952 0.9988 0.0006; neighbours 6 O at 1.92 Å
I ×1 at 0.8266 0.8178 0.5333; neighbours 3 O at 1.82–1.84 Å
I ×1 at 0.1817 0.1751 0.4662; neighbours 3 O at 1.82–1.83 Å
O ×1 at 0.6581 0.0350 0.1243; neighbours 1 Te at 1.93 Å, 2 K at 2.72–3.07 Å
O ×1 at 0.1793 0.6679 0.1255; neighbours 1 Te at 1.92 Å, 2 K at 2.71–3.09 Å
O ×1 at 0.0299 0.1857 0.1192; neighbours 1 Te at 1.93 Å, 2 K at 2.72–3.06 Å
O ×1 at 0.3301 0.9731 0.8813; neighbours 1 Te at 1.92 Å, 2 K at 2.72–3.05 Å
O ×1 at 0.8122 0.3370 0.8819; neighbours 1 Te at 1.93 Å, 2 K at 2.71–3.02 Å
O ×1 at 0.9689 0.8198 0.8730; neighbours 1 Te at 1.92 Å, 2 K at 2.71–3.07 Å
O ×1 at 0.5366 0.7766 0.6394; neighbours 1 I at 1.82 Å, 1 K at 2.74 Å
O ×1 at 0.0500 0.5295 0.6423; neighbours 1 I at 1.82 Å, 1 K at 2.72 Å
O ×1 at 0.7815 0.0443 0.6437; neighbours 1 I at 1.84 Å, 1 K at 2.76 Å
O ×1 at 0.4718 0.2208 0.3555; neighbours 1 I at 1.83 Å, 1 K at 2.75 Å
O ×1 at 0.9550 0.4636 0.3585; neighbours 1 I at 1.83 Å, 1 K at 2.75 Å
O ×1 at 0.2248 0.9503 0.3582; neighbours 1 I at 1.82 Å, 1 K at 2.73 Å
Volume 262.7 Å³ per formula unit, formation energy -119 kcal/mol

### KUI3O11
Space group Pbca (No. 61), 128 atoms in the conventional cell
Cell: a = 7.218 Å, b = 25.298 Å, c = 11.462 Å
K ×8 at 0.0547 0.5221 0.8366; neighbours 9 O at 2.61–3.54 Å
U ×8 at 0.9620 0.6518 0.0261; neighbours 7 O at 1.79–2.42 Å
I ×8 at 0.0618 0.2964 0.6579; neighbours 3 O at 1.79–1.81 Å
I ×8 at 0.6390 0.3447 0.2015; neighbours 3 O at 1.79–1.84 Å
I ×8 at 0.5412 0.9374 0.5657; neighbours 3 O at 1.78–1.86 Å
O ×8 at 0.7854 0.8327 0.9381; neighbours 1 I at 1.81 Å, 1 U at 2.40 Å
O ×8 at 0.5249 0.9165 0.9713; neighbours 1 U at 1.79 Å, 2 K at 2.70–3.14 Å
O ×8 at 0.3403 0.3721 0.9396; neighbours 1 I at 1.86 Å, 1 U at 2.30 Å
O ×8 at 0.5385 0.1542 0.2285; neighbours 1 I at 1.81 Å, 1 U at 2.32 Å
O ×8 at 0.7826 0.6422 0.8487; neighbours 1 I at 1.81 Å, 1 U at 2.42 Å
O ×8 at 0.1111 0.0884 0.8449; neighbours 1 I at 1.79 Å, 2 K at 2.93 Å
O ×8 at 0.3257 0.4756 0.0368; neighbours 1 I at 1.80 Å, 3 K at 3.11–3.54 Å
O ×8 at 0.1222 0.8341 0.3487; neighbours 1 I at 1.84 Å, 1 U at 2.37 Å
O ×8 at 0.3618 0.4613 0.8015; neighbours 1 I at 1.78 Å, 2 K at 2.61–2.73 Å
O ×8 at 0.7253 0.2467 0.2730; neighbours 1 I at 1.79 Å
O ×8 at 0.0951 0.2789 0.9747; neighbours 1 U at 1.80 Å
Volume 261.6 Å³ per formula unit, formation energy -481 kcal/mol

### K2U3I4O20
Space group P-1 (No. 2), 29 atoms in the conventional cell
Cell: a = 7.032 Å, b = 7.801 Å, c = 8.960 Å, α = 93.18 °, β = 105.62 °, γ = 91.39 °
K ×2 at 0.7512 0.3983 0.1620; neighbours 8 O at 2.69–3.16 Å
U ×2 at 0.5511 0.9170 0.1938; neighbours 7 O at 1.80–2.40 Å
U ×1 at 0.0000 0.0000 0.0000; neighbours 8 O at 1.80–3.05 Å
I ×2 at 0.2907 0.3464 0.4335; neighbours 3 O at 1.80–1.82 Å
I ×2 at 0.8753 0.1999 0.6196; neighbours 4 O at 1.78–2.36 Å
O ×2 at 0.3086 0.9839 0.9846; neighbours 3 U at 2.22–2.26 Å, 1 K at 3.16 Å
O ×2 at 0.8957 0.9014 0.2935; neighbours 1 I at 1.81 Å, 2 U at 2.35–3.05 Å
O ×2 at 0.6530 0.4707 0.4287; neighbours 1 I at 1.80 Å, 1 K at 2.70 Å
O ×2 at 0.9497 0.7816 0.9188; neighbours 1 U at 1.80 Å, 1 K at 2.79 Å
O ×2 at 0.5723 0.1345 0.2780; neighbours 1 U at 1.80 Å, 1 K at 2.78 Å
O ×2 at 0.0845 0.5940 0.2789; neighbours 1 I at 1.78 Å, 1 K at 2.69 Å
O ×2 at 0.7712 0.0926 0.7619; neighbours 1 I at 1.86 Å, 2 U at 2.40–2.46 Å
O ×2 at 0.4251 0.1851 0.5548; neighbours 1 I at 1.82 Å, 1 U at 2.40 Å
O ×2 at 0.5329 0.6965 0.1148; neighbours 1 U at 1.81 Å, 2 K at 2.78–2.81 Å
O ×2 at 0.0421 0.2823 0.4372; neighbours 2 I at 1.82–2.36 Å, 1 K at 2.95 Å
Volume 472.2 Å³ per formula unit, formation energy -1214 kcal/mol

---

K2CoH4I4O14 polymorphs (±16 kJ/mol)

1) P1, 346.6 Å³ per formula unit, energy above the lowest 0.0 kJ/mol; a = 7.674 Å, b = 10.970 Å, c = 16.469 Å, α = 90.3 °, β = 90.2 °, γ = 90.0 °
   K: 8 O at 2.68–3.17 Å
   Co: 6 O at 2.03–2.18 Å
   H: 1 O at 0.98 Å
   I: 3 O at 1.80–1.83 Å
   O: 0 to 2 H at 0.98 Å, 0 to 1 Co at 2.03–2.18 Å, 0 to 1 I at 1.80–1.83 Å, 0 to 2 K at 2.68–3.17 Å

2) C2, 346.7 Å³ per formula unit, energy above the lowest 0.2 kJ/mol; a = 13.680 Å, b = 7.677 Å, c = 8.243 Å, β = 126.8 °
   K: 8 O at 2.68–3.16 Å
   Co: 6 O at 2.03–2.17 Å
   H: 1 O at 0.98 Å
   I: 3 O at 1.80–1.83 Å
   O: 0 to 2 H at 0.98 Å, 0 to 1 Co at 2.03–2.17 Å, 0 to 1 I at 1.80–1.83 Å, 0 to 2 K at 2.68–3.16 Å

---

Lowest-energy products of mixtures of solids, 0 K

KI + Y: no products of lower energy found

Cr2O3 + 3 Nb -> 2 Cr + 3 NbO
Formation energies (eV): Cr2O3 -11.75; Nb 0.00; Cr 0.00; NbO -4.41.
ΔE = 2×(0.00) + 3×(-4.41) − 1×(-11.75) − 3×(0.00) = -1.48 ± 0.16 eV

2 CdSe + Th -> 2 Cd + ThSe2
Formation energies (eV): CdSe -1.51; Th 0.00; Cd 0.00; ThSe2 -6.07.
ΔE = 2×(0.00) + 1×(-6.07) − 2×(-1.51) − 1×(0.00) = -3.05 ± 0.19 eV

---

K3TI6 (Fm-3m), T = As, Sb and Bi (±3 kJ/mol per atom)

- K3AsI6: a 12.077 Å, volume per formula unit 440.4 Å³, T–I distance 2.82 Å, formation energy from the elements -913 kJ/mol
- K3SbI6: a 12.399 Å, volume per formula unit 476.5 Å³, T–I distance 2.96 Å, formation energy from the elements -975 kJ/mol
- K3BiI6: a 12.521 Å, volume per formula unit 490.8 Å³, T–I distance 3.02 Å, formation energy from the elements -999 kJ/mol

---

Lowest-energy products of mixtures of solids, 0 K

KI + ThI4: no products of lower energy found

RuSe2 + K2Se: no products of lower energy found

XeF2 + CoF3: no products of lower energy found

3 Ca3N2 + Cr ⟶ 3 Ca2N + Ca3CrN3
Formation energies (kcal/mol): Ca3N2 -97.2; Cr 0.0; Ca2N -53.8; Ca3CrN3 -151.1.
ΔE = 3×(-53.8) + 1×(-151.1) − 3×(-97.2) − 1×(0.0) ≈ -21 ± 30 kcal/mol

---

KI2O6 polymorphs (±1.4 kcal/mol)

1) Pca2_1, 145.8 Å³ per formula unit, energy above the lowest 21.0 kcal/mol
   K: 9 to 10 O at 2.66–3.50 Å
   I: 3 O at 1.79–1.89 Å
   O: 1 I at 1.79–1.89 Å, 1 to 2 K at 2.66–3.50 Å
2) P2_1/c, 144.9 Å³ per formula unit, energy above the lowest 0.0 kcal/mol
   K: 8 O at 2.57–2.85 Å
   I: 3 to 6 O at 1.76–2.46 Å
   O: 1 to 2 I at 1.76–2.46 Å, 1 to 2 K at 2.57–2.85 Å
3) Cc, 149.4 Å³ per formula unit, energy above the lowest 18.0 kcal/mol
   K: 8 O at 2.65–3.38 Å
   I: 3 to 4 O at 1.78–2.39 Å
   O: 1 to 2 I at 1.78–2.39 Å, 0 to 2 K at 2.65–3.38 Å